MnIn2Se2S2 polymorphs (calculated, from a machine-learned potential, ±7 meV/atom)

a) R3m, 172.1 Å³ per formula unit, energy above the lowest 16 meV/atom; a = 3.985 Å, c = 37.535 Å
   Mn (0.000, 0.000, 0.231): 3 Se at 2.47 Å, 1 S at 2.53 Å
   In (0.667, 0.333, 0.330): 6 S at 2.60–2.71 Å
   In (0.667, 0.333, 0.101): 1 S at 2.45 Å, 3 Se at 2.58 Å
   Se (0.667, 0.333, 0.207): 3 Mn at 2.47 Å
   Se (0.000, 0.000, 0.132): 3 In at 2.58 Å
   S (0.000, 0.000, 0.298): 1 Mn at 2.53 Å, 3 In at 2.60 Å
   S (0.667, 0.333, 0.035): 4 In at 2.45–2.71 Å

b) R3m, 171.0 Å³ per formula unit, energy above the lowest 0 meV/atom; a = 4.022 Å, c = 36.610 Å
   Mn (0.000, 0.000, 0.220): 4 S at 2.39–3.15 Å, 1 Se at 2.72 Å
   In (0.667, 0.333, 0.331): 6 Se at 2.68–2.80 Å
   In (0.667, 0.333, 0.111): 4 S at 2.47–3.45 Å, 1 Se at 2.57 Å
   Se (0.667, 0.333, 0.041): 4 In at 2.57–2.80 Å
   Se (0.000, 0.000, 0.295): 3 In at 2.68 Å, 1 Mn at 2.72 Å
   S (0.000, 0.000, 0.134): 3 In at 2.47 Å, 1 Mn at 3.15 Å
   S (0.667, 0.333, 0.205): 3 Mn at 2.39 Å, 1 In at 3.45 Å

* * *

MnIr polymorphs

a) Pm-3m, 27.6 Å³ per formula unit, energy above the lowest 0 meV/atom
   Mn: 8 Ir at 2.62 Å, 6 Mn at 3.02 Å
   Ir: 8 Mn at 2.62 Å, 6 Ir at 3.02 Å

b) R-3m, 27.4 Å³ per formula unit, energy above the lowest 59 meV/atom
   Mn: 6 Ir at 2.65 Å, 6 Mn at 2.73 Å
   Ir: 6 Mn at 2.65 Å, 6 Ir at 2.73 Å

* * *

MnMoO4 polymorphs

1) C2/m, 85.5 Å³ per formula unit, energy above the lowest 24 meV/atom; a = 10.493 Å, b = 9.501 Å, c = 7.144 Å, β = 106.1 °
   Mn: 6 O at 2.10–2.24 Å
   Mo: 4 O at 1.74–1.84 Å
   O: 1 Mo at 1.74–1.84 Å, 1 to 3 Mn at 2.10–2.24 Å
2) P2/c, 67.9 Å³ per formula unit, energy above the lowest 0 meV/atom; a = 4.797 Å, b = 5.733 Å, c = 4.941 Å, β = 90.6 °
   Mn: 6 O at 2.07–2.28 Å
   Mo: 6 O at 1.77–2.17 Å
   O: 1 to 2 Mo at 1.77–2.17 Å, 1 to 2 Mn at 2.07–2.28 Å